Cu3La4MoO12 polymorphs (computed, from a machine-learned potential, ±13 kJ/mol)

1) P-1, 249.1 Å³ per formula unit, energy above the lowest 21.5 kJ/mol
   La: 8 to 11 O at 2.39–3.41 Å
   Cu: 6 O at 1.91–2.37 Å
   Mo: 6 O at 1.89–1.92 Å
   O: 0 to 1 Mo at 1.89–1.92 Å, 1 to 2 Cu at 1.91–2.37 Å, 2 to 4 La at 2.39–3.41 Å

2) P2_1/m, 295.4 Å³ per formula unit, energy above the lowest 0.0 kJ/mol
   La: 8 O at 2.39–2.79 Å
   Cu: 3 O at 1.83–1.97 Å
   Mo: 5 O at 1.81–1.90 Å
   O: 0 to 1 Mo at 1.81–1.90 Å, 2 to 3 La at 2.39–2.79 Å, 0 to 3 Cu at 1.83–1.97 Å

3) Im-3m, 240.5 Å³ per formula unit, energy above the lowest 319.8 kJ/mol
   La: 12 O at 2.77 Å
   Cu: 6 O at 1.96–2.05 Å
   Mo: 6 O at 1.87 Å
   O: 1 to 2 Cu at 1.96–2.05 Å, 4 La at 2.77 Å, 0 to 1 Mo at 1.87 Å

* * *

Cu3MnCr8S16 polymorphs (±4 kcal/mol)

A) P-4m2, 479.7 Å³ per formula unit, energy above the lowest 0.0 kcal/mol; a = 6.972 Å, c = 9.868 Å
   Mn: 4 S at 2.35 Å
   Cr: 6 S at 2.36–2.40 Å
   Cu: 4 S at 2.25 Å
   S: 0 to 1 Mn at 2.35 Å, 3 Cr at 2.36–2.40 Å, 0 to 1 Cu at 2.25 Å
B) R3m, 479.6 Å³ per formula unit, energy above the lowest 0.0 kcal/mol; a = 6.977 Å, c = 34.126 Å
   Mn: 4 S at 2.34 Å
   Cr: 6 S at 2.36–2.40 Å
   Cu: 4 S at 2.25–2.28 Å
   S: 0 to 1 Mn at 2.34 Å, 3 Cr at 2.36–2.40 Å, 0 to 1 Cu at 2.25–2.28 Å